## Crystal structures (calculated, ±0.7 kcal/mol per atom)

### NaCa3NbS6O24
Space group P1 (No. 1), 105 atoms in the conventional cell
Cell: a = 8.744 Å, b = 8.784 Å, c = 23.379 Å, α = 89.59 °, β = 89.89 °, γ = 60.44 °
Na: neighbours 6 O at 2.32–2.82 Å
Ca: neighbours 6 to 8 O at 2.21–2.92 Å
Nb: neighbours 6 O at 1.85–2.09 Å
S: neighbours 4 O at 1.42–1.63 Å
O: neighbours 1 S at 1.42–1.63 Å, 0 to 2 Ca at 2.21–2.92 Å, 0 to 1 Na at 2.32–2.82 Å, 0 to 1 Nb at 1.85–2.09 Å
Volume 520.6 Å³ per formula unit, formation energy -1739 kcal/mol

---

### Na30Ca20Nb4Si9S27O144
Space group P1 (No. 1), 234 atoms in the conventional cell
Cell: a = 9.090 Å, b = 15.521 Å, c = 22.771 Å, α = 91.60 °, β = 90.18 °, γ = 90.15 °
Na: neighbours 4 to 8 O at 2.20–3.05 Å
Ca: neighbours 6 to 8 O at 2.18–3.14 Å
Nb: neighbours 6 O at 1.80–2.18 Å
Si: neighbours 4 O at 1.58–1.82 Å
S: neighbours 4 O at 1.44–1.53 Å
O: neighbours 0 to 1 Si at 1.58–1.82 Å, 0 to 3 Na at 2.20–3.05 Å, 0 to 2 Ca at 2.18–3.14 Å, 0 to 1 S at 1.44–1.53 Å, 0 to 1 Nb at 1.80–2.18 Å
Volume 3211.3 Å³ per formula unit, formation energy -12991 kcal/mol

---

### Na6Ca4Nb8Si9S9O72
Space group P1 (No. 1), 108 atoms in the conventional cell
Cell: a = 8.693 Å, b = 8.714 Å, c = 22.694 Å, α = 89.46 °, β = 89.65 °, γ = 60.66 °
Na: neighbours 5 to 6 O at 2.21–3.01 Å
Ca: neighbours 6 O at 2.15–2.44 Å
Nb: neighbours 6 O at 1.80–2.42 Å
Si: neighbours 4 O at 1.54–1.75 Å
S: neighbours 4 O at 1.42–1.55 Å
O: neighbours 0 to 1 Si at 1.54–1.75 Å, 0 to 1 Nb at 1.80–2.42 Å, 0 to 1 S at 1.42–1.55 Å, 0 to 1 Ca at 2.15–2.44 Å, 0 to 1 Na at 2.21–3.01 Å
Volume 1498.5 Å³ per formula unit, formation energy -6153 kcal/mol

---

### Na18Ca4Nb8Si15S3O72
Space group P1 (No. 1), 120 atoms in the conventional cell
Cell: a = 8.977 Å, b = 9.015 Å, c = 22.116 Å, α = 90.28 °, β = 90.40 °, γ = 119.81 °
Na: neighbours 5 to 8 O at 2.17–3.04 Å
Ca: neighbours 6 O at 2.13–2.41 Å
Nb: neighbours 6 O at 1.85–2.25 Å
Si: neighbours 4 O at 1.55–1.74 Å
S: neighbours 4 O at 1.44–1.50 Å
O: neighbours 0 to 1 Si at 1.55–1.74 Å, 0 to 1 Ca at 2.13–2.41 Å, 0 to 3 Na at 2.17–3.04 Å, 0 to 1 S at 1.44–1.50 Å, 0 to 1 Nb at 1.85–2.25 Å
Volume 1552.8 Å³ per formula unit, formation energy -7536 kcal/mol

---

### Na14Ca4Nb4Si9S3O48
Space group P1 (No. 1), 246 atoms in the conventional cell
Cell: a = 9.086 Å, b = 15.705 Å, c = 22.252 Å, α = 89.54 °, β = 89.98 °, γ = 89.88 °
Na: neighbours 4 to 9 O at 2.16–3.05 Å
Ca: neighbours 5 to 8 O at 2.13–3.11 Å
Nb: neighbours 6 O at 1.82–2.43 Å
Si: neighbours 4 O at 1.57–1.74 Å
S: neighbours 4 O at 1.44–1.52 Å
O: neighbours 0 to 1 Si at 1.57–1.74 Å, 0 to 3 Na at 2.16–3.05 Å, 0 to 2 Ca at 2.13–3.11 Å, 0 to 1 Nb at 1.82–2.43 Å, 0 to 1 S at 1.44–1.52 Å
Volume 1058.4 Å³ per formula unit, formation energy -5047 kcal/mol

---

### Na6Ca4Nb2Si3S6O36
Space group P3c1 (No. 158), 114 atoms in the conventional cell
Cell: a = 9.011 Å, c = 22.643 Å
Na ×6 at 0.3324 0.3595 0.9201; neighbours 8 O at 2.23–3.03 Å
Na ×2 at 0.3333 0.6667 0.4889; neighbours 6 O at 2.47–2.58 Å
Na ×2 at 0.0000 0.0000 0.8248; neighbours 6 O at 2.43–2.81 Å
Na ×2 at 0.6667 0.3333 0.1677; neighbours 6 O at 2.42–2.69 Å
Ca ×2 at 0.3333 0.6667 0.3395; neighbours 6 O at 2.25–2.33 Å
Ca ×2 at 0.3333 0.6667 0.6463; neighbours 6 O at 2.36–2.42 Å
Ca ×2 at 0.0000 0.0000 0.6840; neighbours 6 O at 2.24–2.31 Å
Ca ×2 at 0.6667 0.3333 0.0222; neighbours 6 O at 2.19–2.41 Å
Nb ×2 at 0.0000 0.0000 0.9750; neighbours 6 O at 1.90–2.05 Å
Nb ×2 at 0.6667 0.3333 0.3216; neighbours 6 O at 1.86–2.17 Å
Si ×6 at 0.9641 0.3353 0.9182; neighbours 4 O at 1.56–1.72 Å
S ×6 at 0.6436 0.6518 0.2566; neighbours 4 O at 1.45–1.50 Å
S ×6 at 0.2800 0.9799 0.5799; neighbours 4 O at 1.45–1.53 Å
O ×6 at 0.5809 0.6588 0.3153; neighbours 1 S at 1.46 Å, 1 Ca at 2.33 Å, 1 Na at 2.43 Å
O ×6 at 0.1205 0.6507 0.7107; neighbours 1 S at 1.45 Å, 1 Ca at 2.36 Å
O ×6 at 0.1709 0.9356 0.6315; neighbours 1 S at 1.45 Å, 1 Ca at 2.24 Å
O ×6 at 0.8024 0.9763 0.0267; neighbours 1 S at 1.53 Å, 1 Nb at 2.05 Å, 1 Na at 2.81 Å
O ×6 at 0.8954 0.4012 0.9692; neighbours 1 Si at 1.56 Å, 1 Ca at 2.19 Å, 1 Na at 2.36 Å
O ×6 at 0.4679 0.2954 0.3600; neighbours 1 Si at 1.72 Å, 1 Nb at 1.86 Å, 1 Na at 2.87 Å
O ×6 at 0.3068 0.4645 0.4040; neighbours 1 Si at 1.57 Å, 3 Na at 2.23–2.65 Å, 1 Ca at 2.25 Å
O ×6 at 0.3274 0.8492 0.5692; neighbours 1 S at 1.46 Å, 1 Ca at 2.42 Å, 1 Na at 2.47 Å
O ×6 at 0.9751 0.7947 0.7503; neighbours 1 S at 1.47 Å, 1 Ca at 2.31 Å, 1 Na at 2.43 Å
O ×6 at 0.9455 0.1408 0.9276; neighbours 1 Si at 1.69 Å, 1 Nb at 1.90 Å, 3 Na at 2.39–3.03 Å
O ×6 at 0.7218 0.1506 0.0853; neighbours 1 S at 1.46 Å, 1 Ca at 2.41 Å, 1 Na at 2.69 Å
O ×6 at 0.6469 0.4872 0.2519; neighbours 1 S at 1.50 Å, 1 Nb at 2.17 Å, 1 Na at 2.42 Å
Volume 796.1 Å³ per formula unit, formation energy -3178 kcal/mol